## Crystal structures (calculated, ±5 kJ/mol per atom)

### Mg14CdB
Space group Pm (No. 6), 16 atoms in the conventional cell
Cell: a = 6.366 Å, b = 8.837 Å, c = 6.382 Å, β = 105.59 °
Mg ×1 at 0.1693 0.0000 0.8505; neighbours 2 Cd at 2.92–3.45 Å, 9 Mg at 2.96–3.30 Å
Mg ×1 at 0.3269 0.5000 0.8412; neighbours 1 B at 2.51 Å, 10 Mg at 2.84–3.42 Å
Mg ×1 at 0.5603 0.0000 0.3050; neighbours 9 Mg at 3.07–3.43 Å, 2 Cd at 3.16–3.51 Å
Mg ×1 at 0.5593 0.5000 0.4164; neighbours 11 Mg at 3.02–3.42 Å
Mg ×1 at 0.0471 0.0000 0.3207; neighbours 1 Cd at 3.04 Å, 10 Mg at 3.07–3.51 Å
Mg ×1 at 0.0682 0.5000 0.3804; neighbours 1 B at 2.39 Å, 11 Mg at 2.95–3.36 Å
Mg ×2 at 0.9080 0.2944 0.6842; neighbours 1 B at 2.63 Å, 8 Mg at 3.01–3.30 Å, 1 Cd at 3.24 Å
Mg ×2 at 0.3928 0.2139 0.6204; neighbours 1 Cd at 2.95 Å, 10 Mg at 2.98–3.36 Å
Mg ×2 at 0.7349 0.3122 0.0790; neighbours 1 B at 2.54 Å, 10 Mg at 2.96–3.51 Å, 1 Cd at 3.04 Å
Mg ×2 at 0.2386 0.2760 0.1246; neighbours 1 B at 2.49 Å, 10 Mg at 2.84–3.27 Å
Cd ×1 at 0.7181 0.0000 0.8757; neighbours 11 Mg at 2.92–3.51 Å
B ×1 at 0.0020 0.5000 0.9928; neighbours 8 Mg at 2.39–2.63 Å
Volume 345.8 Å³ per formula unit, formation energy 182 kJ/mol

### CdB2O4
Space group P6_3 (No. 173), 56 atoms in the conventional cell
Cell: a = 8.822 Å, c = 7.133 Å
Cd ×2 at 0.0000 0.0000 0.5643; neighbours 9 O at 2.33–2.61 Å
Cd ×6 at 0.0422 0.5229 0.5405; neighbours 4 O at 2.17–2.30 Å
B ×6 at 0.1764 0.3286 0.8450; neighbours 4 O at 1.47 Å
B ×6 at 0.8471 0.1744 0.7319; neighbours 4 O at 1.46–1.49 Å
B ×2 at 0.3333 0.6667 0.2545; neighbours 4 O at 1.38–1.48 Å
B ×2 at 0.3333 0.6667 0.8654; neighbours 4 O at 1.40–1.49 Å
O ×6 at 0.7071 0.7010 0.2192; neighbours 2 B at 1.47–1.48 Å, 1 Cd at 2.21 Å
O ×6 at 0.8119 0.5035 0.2943; neighbours 2 B at 1.48–1.49 Å, 1 Cd at 2.30 Å
O ×2 at 0.3333 0.6667 0.0611; neighbours 2 B at 1.38–1.40 Å
O ×6 at 0.0906 0.7611 0.0380; neighbours 2 B at 1.48 Å, 2 Cd at 2.17–2.61 Å
O ×6 at 0.0038 0.8195 0.3291; neighbours 2 B at 1.46 Å, 2 Cd at 2.33–2.48 Å
O ×6 at 0.2064 0.7140 0.3321; neighbours 2 B at 1.47 Å, 1 Cd at 2.17 Å
Volume 60.1 Å³ per formula unit, formation energy -1608 kJ/mol

### Cd4B6O13
Space group I-43m (No. 217), 46 atoms in the conventional cell
Cell: a = 7.768 Å
Cd ×8 at 0.6586 0.6586 0.3414; neighbours 4 O at 2.13–2.17 Å
B ×12 at 0.2500 0.5000 0.0000; neighbours 4 O at 1.48 Å
O ×24 at 0.9370 0.3540 0.6460; neighbours 2 B at 1.48 Å, 1 Cd at 2.17 Å
O ×2 at 0.5000 0.5000 0.5000; neighbours 4 Cd at 2.13 Å
Volume 234.3 Å³ per formula unit, formation energy -5056 kJ/mol
Same arrangement of atoms: Zn4B6O13, Ca4Al6O13, Co4B6O13